## Relaxed crystal structures (calculated, ±5 kJ/mol per atom)

La2H7P3O11
Space group P-1 (No. 2), 46 atoms in the conventional cell
Cell: a = 8.099 Å, b = 8.349 Å, c = 9.272 Å, α = 115.72 °, β = 98.58 °, γ = 104.56 °
La ×2; neighbours 9 O at 2.41–2.83 Å
La ×2; neighbours 9 O at 2.44–2.77 Å
P ×2; neighbours 1 H at 1.40 Å, 3 O at 1.51–1.53 Å
P ×2; neighbours 1 H at 1.39 Å, 3 O at 1.52–1.54 Å
P ×2; neighbours 1 H at 1.39 Å, 3 O at 1.51–1.54 Å
H ×2; neighbours 1 O at 0.96 Å
H ×2; neighbours 1 O at 0.98 Å
H ×2; neighbours 1 P at 1.39 Å
H ×2; neighbours 1 O at 0.96 Å
H ×2; neighbours 1 P at 1.40 Å
H ×2; neighbours 1 O at 0.98 Å
H ×2; neighbours 1 P at 1.39 Å
O ×2; neighbours 1 P at 1.54 Å, 2 La at 2.58 Å
O ×2; neighbours 1 P at 1.53 Å, 2 La at 2.46–2.63 Å
O ×2; neighbours 1 P at 1.53 Å, 2 La at 2.48–2.83 Å
O ×2; neighbours 1 P at 1.52 Å, 1 La at 2.46 Å
O ×2; neighbours 1 P at 1.54 Å, 2 La at 2.45–2.58 Å
O ×2; neighbours 1 P at 1.52 Å, 2 La at 2.56–2.77 Å
O ×2; neighbours 1 P at 1.51 Å, 1 La at 2.41 Å
O ×2; neighbours 2 H at 0.96–0.98 Å, 1 La at 2.56 Å
O ×2; neighbours 2 H at 0.96 Å, 1 La at 2.59 Å
O ×2; neighbours 1 P at 1.51 Å, 2 La at 2.44–2.68 Å
O ×2; neighbours 1 P at 1.53 Å, 2 La at 2.53–2.62 Å
Volume 261.0 Å³ per formula unit, formation energy -4870 kJ/mol

---

LaH6P3O6
Space group P-1 (No. 2), 32 atoms in the conventional cell
Cell: a = 6.864 Å, b = 7.152 Å, c = 8.402 Å, α = 81.12 °, β = 79.91 °, γ = 75.43 °
La ×2; neighbours 8 O at 2.40–2.62 Å
P ×2; neighbours 1 H at 1.41 Å, 2 O at 1.51–1.53 Å
P ×2; neighbours 2 H at 1.40 Å, 2 O at 1.51–1.53 Å
P ×2; neighbours 2 H at 1.39–1.40 Å, 2 O at 1.51 Å
H ×2; neighbours 1 P at 1.41 Å
H ×2; neighbours 1 H at 0.74 Å
H ×2; neighbours 1 P at 1.40 Å
H ×2; neighbours 1 P at 1.40 Å
H ×2; neighbours 1 P at 1.39 Å
H ×2; neighbours 1 P at 1.40 Å
O ×2; neighbours 1 P at 1.53 Å, 2 La at 2.62 Å
O ×2; neighbours 1 P at 1.51 Å, 1 La at 2.50 Å
O ×2; neighbours 1 P at 1.53 Å, 2 La at 2.59 Å
O ×2; neighbours 1 P at 1.51 Å, 1 La at 2.44 Å
O ×2; neighbours 1 P at 1.51 Å, 1 La at 2.40 Å
O ×2; neighbours 1 P at 1.51 Å, 1 La at 2.47 Å
Volume 195.2 Å³ per formula unit, formation energy -2369 kJ/mol

---

LaH9S2O12
Space group P2_1/c (No. 14), 96 atoms in the conventional cell
Cell: a = 11.079 Å, b = 6.874 Å, c = 13.492 Å, β = 111.37 °
La ×4; neighbours 9 O at 2.41–2.64 Å
H ×4; neighbours 1 O at 0.97 Å
H ×4; neighbours 1 O at 0.98 Å
H ×4; neighbours 1 O at 0.97 Å
H ×4; neighbours 1 O at 0.97 Å
H ×4; neighbours 1 O at 0.97 Å
H ×4; neighbours 1 O at 0.97 Å
H ×4; neighbours 1 O at 1.01 Å
H ×4; neighbours 1 O at 1.00 Å
H ×4; neighbours 1 O at 1.01 Å
S ×4; neighbours 4 O at 1.46–1.48 Å
S ×4; neighbours 4 O at 1.45–1.49 Å
O ×4; neighbours 1 S at 1.46 Å, 1 La at 2.41 Å
O ×4; neighbours 1 S at 1.48 Å, 1 La at 2.52 Å
O ×4; neighbours 1 S at 1.47 Å, 1 La at 2.46 Å
O ×4; neighbours 2 H at 0.97 Å, 1 La at 2.61 Å
O ×4; neighbours 1 S at 1.46 Å, 1 La at 2.51 Å
O ×4; neighbours 2 H at 0.97 Å, 1 La at 2.58 Å
O ×4; neighbours 2 H at 0.97 Å, 1 La at 2.60 Å
O ×4; neighbours 1 S at 1.45 Å
O ×4; neighbours 3 H at 1.00 Å
O ×4; neighbours 1 S at 1.49 Å, 1 La at 2.64 Å
O ×4; neighbours 1 S at 1.49 Å, 1 La at 2.61 Å
O ×4; neighbours 1 S at 1.47 Å
Volume 239.2 Å³ per formula unit, formation energy -3779 kJ/mol

---

LaH3S3O12
Space group P6_3 (No. 173), 38 atoms in the conventional cell
Cell: a = 9.379 Å, c = 5.905 Å
La ×2; neighbours 9 O at 2.48–2.59 Å
H ×6; neighbours 1 O at 0.98 Å
S ×6; neighbours 4 O at 1.44–1.56 Å
O ×6; neighbours 1 H at 0.98 Å, 1 S at 1.56 Å
O ×6; neighbours 1 S at 1.44 Å, 1 La at 2.51 Å
O ×6; neighbours 1 S at 1.46 Å, 1 La at 2.59 Å
O ×6; neighbours 1 S at 1.44 Å, 1 La at 2.48 Å
Volume 224.9 Å³ per formula unit, formation energy -3339 kJ/mol

---

LaHSe2O7
Space group P2_1 (No. 4), 44 atoms in the conventional cell
Cell: a = 8.791 Å, b = 7.381 Å, c = 9.276 Å, β = 102.81 °
La ×2; neighbours 10 O at 2.38–3.19 Å
La ×2; neighbours 10 O at 2.35–3.28 Å
H ×2; neighbours 1 O at 1.01 Å
H ×2; neighbours 1 O at 1.02 Å
Se ×2; neighbours 4 O at 1.62–1.66 Å
Se ×2; neighbours 3 O at 1.68–1.72 Å
Se ×2; neighbours 3 O at 1.66–1.79 Å
Se ×2; neighbours 4 O at 1.60–1.71 Å
O ×2; neighbours 1 Se at 1.60 Å, 2 La at 2.53–3.28 Å
O ×2; neighbours 1 Se at 1.60 Å, 1 La at 2.46 Å
O ×2; neighbours 1 Se at 1.67 Å, 2 La at 2.57–2.99 Å
O ×2; neighbours 1 Se at 1.72 Å, 2 La at 2.39–2.50 Å
O ×2; neighbours 1 Se at 1.62 Å, 1 La at 2.59 Å
O ×2; neighbours 1 Se at 1.69 Å, 1 La at 2.59 Å
O ×2; neighbours 1 Se at 1.66 Å, 1 La at 2.38 Å
O ×2; neighbours 1 Se at 1.65 Å, 2 La at 2.55–2.62 Å
O ×2; neighbours 1 Se at 1.68 Å, 1 La at 2.35 Å
O ×2; neighbours 1 Se at 1.62 Å, 1 La at 2.53 Å
O ×2; neighbours 1 H at 1.01 Å, 1 Se at 1.71 Å, 1 La at 3.03 Å
O ×2; neighbours 1 Se at 1.66 Å, 2 La at 2.60–2.79 Å
O ×2; neighbours 1 Se at 1.63 Å, 2 La at 2.73–2.76 Å
O ×2; neighbours 1 H at 1.02 Å, 1 Se at 1.79 Å, 1 La at 3.19 Å
Volume 146.7 Å³ per formula unit, formation energy -1749 kJ/mol

---

La3VH3O8
Space group P2_1/m (No. 11), 30 atoms in the conventional cell
Cell: a = 5.668 Å, b = 10.642 Å, c = 6.386 Å, β = 104.68 °
La ×2; neighbours 8 O at 2.46–2.65 Å
La ×4; neighbours 8 O at 2.38–3.19 Å
V ×2; neighbours 5 O at 1.70–1.94 Å
H ×2; neighbours 1 O at 0.97 Å
H ×4; neighbours 1 O at 0.96 Å
O ×2; neighbours 1 V at 1.70 Å, 3 La at 2.65–3.19 Å
O ×2; neighbours 1 H at 0.97 Å, 3 La at 2.54–2.61 Å
O ×4; neighbours 1 V at 1.94 Å, 3 La at 2.44–2.47 Å
O ×4; neighbours 1 V at 1.92 Å, 3 La at 2.38–2.47 Å
O ×4; neighbours 1 H at 0.96 Å, 3 La at 2.46–2.60 Å
Volume 186.3 Å³ per formula unit, formation energy -4091 kJ/mol

---

LiH
Space group Fm-3m (No. 225), 8 atoms in the conventional cell
Cell: a = 3.980 Å
Li ×4; neighbours 6 H at 1.99 Å
H ×4; neighbours 6 Li at 1.99 Å
Volume 15.8 Å³ per formula unit, formation energy -92 kJ/mol

---

LiMgH3
Space group R3c (No. 161), 30 atoms in the conventional cell
Cell: a = 4.911 Å, c = 13.204 Å
Li ×6; neighbours 6 H at 1.91–2.07 Å
Mg ×6; neighbours 6 H at 1.90–1.99 Å
H ×18; neighbours 2 Mg at 1.90–1.99 Å, 2 Li at 1.91–2.07 Å
Volume 46.0 Å³ per formula unit, formation energy -164 kJ/mol

* * *

## Relaxed crystal structures (±0.05 eV/atom)

Li2MgH4
Space group Pbam (No. 55), 14 atoms in the conventional cell
Cell: a = 4.836 Å, b = 9.197 Å, c = 2.898 Å
Li ×4 at 0.9841 0.2910 0.5000; neighbours 6 H at 1.87–2.14 Å
Mg ×2 at 0.5000 0.5000 0.0000; neighbours 6 H at 1.93 Å
H ×4 at 0.7057 0.5871 0.5000; neighbours 2 Li at 1.87–2.09 Å, 2 Mg at 1.93 Å
H ×4 at 0.7234 0.3244 0.0000; neighbours 1 Mg at 1.94 Å, 4 Li at 1.95–2.14 Å
Volume 64.4 Å³ per formula unit, formation energy -0.366 eV/atom

LiMg4Os2H13
Space group P6_3/mmc (No. 194), 40 atoms in the conventional cell
Cell: a = 4.666 Å, c = 18.262 Å
Li ×2 at 0.6667 0.3333 0.7500; neighbours 6 H at 2.13 Å
Mg ×4 at 0.0000 0.0000 0.8505; neighbours 10 H at 1.84–2.34 Å
Mg ×4 at 0.6667 0.3333 0.4476; neighbours 12 H at 2.33–2.38 Å
H ×12 at 0.8363 0.6726 0.9490; neighbours 1 Os at 1.68 Å, 4 Mg at 2.23–2.33 Å
H ×12 at 0.5006 0.0013 0.3398; neighbours 1 Os at 1.69 Å, 1 Li at 2.13 Å, 3 Mg at 2.34–2.38 Å
H ×2 at 0.0000 0.0000 0.7500; neighbours 2 Mg at 1.84 Å
Os ×4 at 0.6667 0.3333 0.8956; neighbours 6 H at 1.68 Å
Volume 172.2 Å³ per formula unit, formation energy -0.358 eV/atom